XSi (Cmcm), X = Eu, Dy, Ho, Er, Tm, Yb and Lu (computed, ±5 kJ/mol per atom)

compound  a (Å)  b (Å)   c (Å)  X–Si distance (Å)  energy of formation (kJ/mol)
EuSi      4.616  11.128  3.950  3.15               -116
DySi      4.222  10.460  3.821  2.93               -171
HoSi      4.203  10.400  3.804  2.91               -172
ErSi      4.177  10.350  3.793  2.90               -172
TmSi      4.171  10.307  3.774  2.89               -168
YbSi      4.343  10.482  3.811  2.98               -118
LuSi      4.135  10.208  3.741  2.86               -164

* * *

T5Si3 (I4/mcm), T = V, Nb and Ta (±0.05 eV per atom)

| compound | a (Å) | c (Å) | volume per formula unit (Å³) | T–Si distance (Å) | energy of formation (eV per formula unit) |
| --- | --- | --- | --- | --- | --- |
| V5Si3 | 6.177 | 11.042 | 105.3 | 2.41 | -4.29 |
| Nb5Si3 | 6.555 | 11.840 | 127.2 | 2.57 | -5.79 |
| Ta5Si3 | 6.507 | 11.856 | 125.5 | 2.55 | -5.42 |

* * *

RSi (Pnma), R = La, Ce, Pr, Nd, Sm, Gd, Tb, Dy, Ho and Er

LaSi: a 8.412 Å; b 3.990 Å; c 6.019 Å; R–Si distance 3.13 Å; formation energy from the elements −1.59 eV per formula unit. CeSi: a 8.214 Å; b 3.920 Å; c 5.880 Å; R–Si distance 3.06 Å; formation energy from the elements −1.64 eV per formula unit. PrSi: a 8.201 Å; b 3.936 Å; c 5.885 Å; R–Si distance 3.06 Å; formation energy from the elements −1.67 eV per formula unit. NdSi: a 8.139 Å; b 3.916 Å; c 5.847 Å; R–Si distance 3.04 Å; formation energy from the elements −1.70 eV per formula unit. SmSi: a 8.033 Å; b 3.882 Å; c 5.774 Å; R–Si distance 3.00 Å; formation energy from the elements −1.71 eV per formula unit. GdSi: a 7.932 Å; b 3.864 Å; c 5.725 Å; R–Si distance 2.97 Å; formation energy from the elements −1.73 eV per formula unit. TbSi: a 7.874 Å; b 3.840 Å; c 5.676 Å; R–Si distance 2.94 Å; formation energy from the elements −1.77 eV per formula unit. DySi: a 7.825 Å; b 3.821 Å; c 5.639 Å; R–Si distance 2.93 Å; formation energy from the elements −1.76 eV per formula unit. HoSi: a 7.783 Å; b 3.806 Å; c 5.608 Å; R–Si distance 2.91 Å; formation energy from the elements −1.78 eV per formula unit. ErSi: a 7.741 Å; b 3.791 Å; c 5.581 Å; R–Si distance 2.89 Å; formation energy from the elements −1.78 eV per formula unit.

* * *

Crystal structures

Sc5Co4Si10
Space group P4/mbm (No. 127), 38 atoms in the conventional cell
Cell: a = 11.956 Å, c = 3.923 Å
Sc ×2 at 0.0000 0.0000 0.0000
Sc ×4 at 0.6759 0.1759 0.5000
Sc ×4 at 0.8881 0.3881 0.5000
Co ×8 at 0.5239 0.2544 0.0000
Si ×4 at 0.5682 0.0682 0.0000
Si ×8 at 0.1986 0.1572 0.0000
Si ×8 at 0.0024 0.1635 0.5000
Volume 280.4 Å³ per formula unit, formation energy -13.48 eV per formula unit
Same arrangement of atoms: Tm5Co4Ge10, Er5Ir4Si10, Y5Rh4Ge10, Ho5Os4Ge10

---

AgAlSiO4
Space group R3c (No. 161), 126 atoms in the conventional cell
Cell: a = 12.870 Å, c = 15.722 Å
Al ×18 at 0.0005 0.7543 0.7497
Si ×18 at 0.3325 0.9163 0.4165
Ag ×18 at 0.3179 0.1604 0.4192
O ×18 at 0.8897 0.7912 0.7501
O ×18 at 0.2975 0.3027 0.3450
O ×18 at 0.3953 0.2038 0.5537
O ×18 at 0.2979 0.9933 0.3516
Volume 125.3 Å³ per formula unit, formation energy -18.27 eV per formula unit

* * *

M5Si3 (I4/mcm), M = V, Nb and Ta (±5 kJ/mol per atom)

compound  a (Å)   c (Å)  volume per formula unit (Å³)  shortest distance from M (Å)  formation energy from the elements (kJ/mol)
V5Si3     9.379   4.726  103.9                         2.36                          -440
Nb5Si3    10.009  5.052  126.5                         2.53                          -527
Ta5Si3    9.933   5.088  125.5                         2.54                          -487

* * *

LSi (P2_13), L = Fe, Ru and Os

compound  a (Å)  volume per formula unit (Å³)  L–Si distance (Å)  formation energy (kJ/mol)
FeSi      4.446  22.0                          2.27               -75
RuSi      4.694  25.9                          2.37               -120
OsSi      4.745  26.7                          2.37               -59